## MgQRh2, Q = Sc, Ti, Mn, Fe and Zn, space group Fm-3m (No. 225) (calculated, from a machine-learned potential, ±0.05 eV/atom)

compound: MgScRh2, MgTiRh2, MgMnRh2, MgFeRh2, MgZnRh2
a (Å): 6.273, 6.124, 6.093, 6.034, 6.054
volume per formula unit (Å³): 61.7, 57.4, 56.5, 54.9, 55.5
energy of formation (eV/atom): -0.795, -0.766, -0.382, -0.306, -0.422

## MgE2, E = Pm, Tb, Er and Yb, space group I4/mmm (No. 139) (±1.2 kcal/mol per atom)

| compound | a (Å) | c (Å) | formation energy from the elements (kcal/mol) |
| --- | --- | --- | --- |
| MgPm2 | 3.722 | 12.917 | -4 |
| MgTb2 | 3.644 | 12.920 | -4 |
| MgEr2 | 3.599 | 12.801 | -4 |
| MgYb2 | 3.874 | 13.383 | -2 |

## MgEr2T, T = Al, In and Tl, space group Fm-3m (No. 225)

compound: MgEr2Al, MgEr2In, MgEr2Tl
a (Å): 7.226, 7.384, 7.423
volume per formula unit (Å³): 94.3, 100.7, 102.2
formation energy (kcal/mol): −28, −35, −28